Crystal structures (calculated, ±0.03 eV per atom)

Li6Zn3P4S16
Space group P1 (No. 1), 116 atoms in the conventional cell
Cell: a = 9.111 Å, b = 11.403 Å, c = 22.766 Å, α = 89.90 °, β = 89.94 °, γ = 89.96 °
Li: neighbours 4 S at 2.31–2.69 Å
Zn: neighbours 4 S at 2.31–2.39 Å
P: neighbours 4 S at 1.99–2.10 Å
S: neighbours 1 P at 1.99–2.10 Å, 1 to 3 Li at 2.31–2.69 Å, 0 to 1 Zn at 2.31–2.39 Å
Volume 591.3 Å³ per formula unit, formation energy -25.77 eV per formula unit

MgTi2S4
Space group Imma (No. 74), 28 atoms in the conventional cell
Cell: a = 7.080 Å, b = 7.092 Å, c = 9.885 Å
Mg ×4 at 0.5000 0.5000 0.0000; neighbours 6 S at 2.50–2.53 Å
Ti ×4 at 0.2500 0.7500 0.2500; neighbours 6 S at 2.47 Å
Ti ×4 at 0.0000 0.5000 0.0000; neighbours 6 S at 2.45–2.48 Å
S ×8 at 0.0000 0.0071 0.7526; neighbours 3 Ti at 2.45–2.47 Å, 1 Mg at 2.50 Å
S ×8 at 0.2547 0.7500 0.5010; neighbours 3 Ti at 2.48 Å, 2 Mg at 2.53 Å
Volume 124.1 Å³ per formula unit, formation energy -10.83 eV per formula unit

Li5Sb2P5O18
Space group P-1 (No. 2), 60 atoms in the conventional cell
Cell: a = 6.748 Å, b = 9.326 Å, c = 10.871 Å, α = 81.62 °, β = 88.80 °, γ = 88.88 °
Li ×2 at 0.9844 0.0359 0.1297; neighbours 4 O at 1.95–2.11 Å
Li ×2 at 0.1823 0.1115 0.6535; neighbours 4 O at 1.89–2.01 Å
Li ×2 at 0.8531 0.2250 0.3304; neighbours 5 O at 2.00–2.31 Å
Li ×2 at 0.4078 0.2767 0.4009; neighbours 4 O at 1.97–2.42 Å
Li ×2 at 0.6687 0.3767 0.1433; neighbours 4 O at 1.94–2.02 Å
Sb ×2 at 0.3538 0.2432 0.9472; neighbours 4 O at 2.01–2.23 Å
Sb ×2 at 0.7943 0.3659 0.5929; neighbours 4 O at 2.02–2.25 Å
P ×2 at 0.5272 0.0753 0.2165; neighbours 4 O at 1.50–1.59 Å
P ×2 at 0.7790 0.0115 0.5984; neighbours 4 O at 1.50–1.59 Å
P ×2 at 0.8236 0.2684 0.8987; neighbours 4 O at 1.50–1.59 Å
P ×2 at 0.1393 0.4158 0.1652; neighbours 4 O at 1.50–1.63 Å
P ×2 at 0.3220 0.4207 0.6724; neighbours 4 O at 1.51–1.57 Å
O ×2 at 0.0489 0.0226 0.3155; neighbours 1 P at 1.51 Å, 3 Li at 2.01–2.31 Å
O ×2 at 0.3741 0.0924 0.1128; neighbours 1 P at 1.53 Å, 1 Sb at 2.12 Å
O ×2 at 0.5780 0.0300 0.6742; neighbours 2 P at 1.59 Å
O ×2 at 0.2875 0.0053 0.8123; neighbours 1 P at 1.50 Å, 2 Li at 1.95–2.00 Å
O ×2 at 0.2566 0.1011 0.4835; neighbours 1 P at 1.50 Å, 2 Li at 1.92–2.03 Å
O ×2 at 0.5709 0.2149 0.2656; neighbours 1 P at 1.51 Å, 3 Li at 1.97–2.05 Å
O ×2 at 0.7966 0.1676 0.5236; neighbours 1 P at 1.57 Å, 1 Sb at 2.10 Å, 1 Li at 2.12 Å
O ×2 at 0.9658 0.1524 0.9531; neighbours 1 P at 1.50 Å, 2 Li at 2.07–2.11 Å
O ×2 at 0.9572 0.3266 0.1677; neighbours 1 P at 1.50 Å, 2 Li at 2.00 Å
O ×2 at 0.7453 0.2473 0.7729; neighbours 1 P at 1.52 Å, 1 Sb at 2.12 Å
O ×2 at 0.2926 0.3902 0.0617; neighbours 1 P at 1.55 Å, 1 Sb at 2.01 Å
O ×2 at 0.1639 0.3080 0.6767; neighbours 1 P at 1.51 Å, 1 Li at 1.89 Å
O ×2 at 0.6440 0.2858 0.9870; neighbours 1 P at 1.55 Å, 1 Li at 2.02 Å, 1 Sb at 2.07 Å
O ×2 at 0.2368 0.4122 0.2886; neighbours 1 P at 1.50 Å, 1 Li at 1.99 Å
O ×2 at 0.4953 0.3682 0.5897; neighbours 1 P at 1.57 Å, 1 Sb at 2.02 Å, 1 Li at 2.42 Å
O ×2 at 0.7420 0.4266 0.3877; neighbours 1 P at 1.54 Å, 1 Li at 2.18 Å, 1 Sb at 2.25 Å
O ×2 at 0.3926 0.4373 0.8035; neighbours 1 P at 1.54 Å, 1 Li at 1.94 Å, 1 Sb at 2.23 Å
O ×2 at 0.9353 0.4189 0.8830; neighbours 2 P at 1.59–1.63 Å
Volume 338.3 Å³ per formula unit, formation energy -72.26 eV per formula unit